## ZGe2O6 in C2/c (No. 15): Z = Ti, V, Mn, Fe and Ni (calculated, from a machine-learned potential, ±0.03 eV per atom)

compound: TiGe2O6, VGe2O6, MnGe2O6, FeGe2O6, NiGe2O6
a (Å): 9.901, 9.888, 9.721, 9.570, 9.804
b (Å): 8.842, 8.764, 8.564, 8.477, 8.412
c (Å): 5.529, 5.497, 5.449, 5.610, 5.340
β (°): 109.9, 110.5, 110.9, 108.2, 112.0
energy of formation (eV per formula unit): -21.32, -18.51, -16.30, -14.58, -12.35

## Median bond lengths in relaxed crystals

| bond | neighbours | average length, median (Å) | average length, middle 80% (Å) | crystals | example |
| --- | --- | --- | --- | --- | --- |
| Ge–O | 2 | 1.89 | 1.84–1.95 | 9 | Na4MgTi2Ge2O10 |
| Ge–O | 3 | 1.92 | 1.81–1.98 | 30 | ZnWGe2O6 |
| Ge–O | 4 | 1.75 | 1.74–1.77 | 960 | NaNd9Ge6O26 |
| Ge–O | 5 | 1.84 | 1.82–1.87 | 223 | Na2CaGe3P4S2O24 |
| Ge–O | 6 | 1.88 | 1.85–1.92 | 551 | Na6Si5Ge4SO24 |

## Reactions of solids, 0 K

GeO2 + Tm2O3 = Tm2GeO5   -13 ± 3 kcal/mol
ZrSe2 + Gd2Se3 = Gd2ZrSe5   -2 ± 6 kcal/mol
FeSe + CuSe = CuFeSe2   -6 ± 3 kcal/mol

## Mixtures of solids and their lowest-energy products at 0 K

GeO2 + TiO2: no products of lower energy found
IrF4 + 2 Mn → Ir + 2 MnF2   -254 ± 3 kcal/mol
Ho2O3 + Bi2O3: no products of lower energy found
EuCl3 + CeCl3: no products of lower energy found
PBr3 + ThBr4: no products of lower energy found
Rh2Se3 + NiSe: no products of lower energy found

## Reactions of solids, 0 K

2 GeO2 + Na2O = Na2Ge2O5   -2.14 ± 0.15 eV
3 MnO2 + 2 ZnO = Zn2Mn3O8   -0.38 ± 0.2 eV
9 TiO2 + Na2O = Na2Ti9O19   -2.25 ± 0.5 eV
3 CsCl + NdCl3 = Cs3NdCl6   -0.50 ± 0.07 eV
LaI3 + 2 BaI2 = Ba2LaI7   0.31 ± 0.07 eV
Li3N + NH3 = Li3H3N2   -1.22 ± 0.3 eV
3 P2O5 + 2 CdO = Cd2P6O17   -4.50 ± 0.4 eV
Li2O + TcO2 = Li2TcO3   -0.90 ± 0.1 eV

## Mixtures of solids and their lowest-energy products at 0 K

GeO2 + Er2O3 -> Er2GeO5
Formation energies (kcal/mol): GeO2 -139; Er2O3 -454; Er2GeO5 -607.
ΔE = 1×(-607) − 1×(-139) − 1×(-454) = -14 ± 3 kcal/mol

3 CsCl + 2 CaCl2 -> Cs3Ca2Cl7
Formation energies (kcal/mol): CsCl -106.1; CaCl2 -191.4; Cs3Ca2Cl7 -718.5.
ΔE = 1×(-718.5) − 3×(-106.1) − 2×(-191.4) ≈ -17 ± 2 kcal/mol

ThBr4 + AcBr3: no products of lower energy found